# Polymorphs of NbS2Br2 (computed, ±7 meV/atom)

a) P-1, 119.6 Å³ per formula unit, energy above the lowest 0 meV/atom; a = 6.518 Å, b = 6.527 Å, c = 7.219 Å, α = 89.9 °, β = 67.2 °, γ = 60.3 °
   Nb (0.872, 0.875, 0.001): 4 S at 2.47 Å, 4 Br at 2.71–2.74 Å, 1 Nb at 2.85 Å
   S (0.797, 0.242, 0.867): 1 S at 2.01 Å, 2 Nb at 2.47 Å
   S (0.148, 0.940, 0.687): 1 S at 2.01 Å, 2 Nb at 2.48 Å
   Br (0.753, 0.583, 0.236): 2 Nb at 2.72–2.74 Å
   Br (0.654, 0.820, 0.764): 2 Nb at 2.71–2.73 Å
b) C2/m, 118.6 Å³ per formula unit, energy above the lowest 0 meV/atom; a = 6.540 Å, b = 11.287 Å, c = 6.839 Å, β = 110.0 °
   Nb (0.500, 0.627, 0.500): 4 S at 2.47 Å, 4 Br at 2.71–2.73 Å, 1 Nb at 2.86 Å
   S (0.858, 0.000, 0.185): 1 S at 2.01 Å, 2 Nb at 2.49 Å
   S (0.327, 0.000, 0.633): 1 S at 2.01 Å, 2 Nb at 2.47 Å
   Br (0.769, 0.204, 0.738): 2 Nb at 2.71–2.73 Å

# Polymorphs of NbSe2 (±1.9 kJ/mol)

a) P-3m1, 63.8 Å³ per formula unit, relative energy 10.5 kJ/mol; a = 3.460 Å, c = 6.157 Å
   Nb (0.000, 0.000, 0.000): 6 Se at 2.59 Å
   Se (0.667, 0.333, 0.731): 3 Nb at 2.59 Å

b) Amm2, 64.4 Å³ per formula unit, relative energy 5.6 kJ/mol; a = 25.061 Å, b = 3.445 Å, c = 5.969 Å
   Nb (0.000, 0.000, 0.696): 6 Se at 2.59 Å
   Nb (0.748, 0.500, 0.529): 6 Se at 2.59 Å
   Nb (0.500, 0.500, 0.858): 6 Se at 2.59 Å
   Se (0.934, 0.500, 0.529): 3 Nb at 2.59 Å
   Se (0.814, 0.000, 0.696): 3 Nb at 2.59 Å
   Se (0.682, 0.500, 0.862): 3 Nb at 2.59 Å
   Se (0.566, 0.000, 0.691): 3 Nb at 2.59 Å

c) P6_3/mmc, 64.0 Å³ per formula unit, relative energy 0.0 kJ/mol; a = 3.437 Å, c = 12.513 Å
   Nb (0.000, 0.000, 0.750): 6 Se at 2.59 Å
   Se (0.333, 0.667, 0.117): 3 Nb at 2.59 Å

# Polymorphs of NbSe2Br2 (±0.8 kcal/mol)

1) C2/m, 125.4 Å³ per formula unit, energy above the lowest 0.0 kcal/mol; a = 6.617 Å, b = 11.622 Å, c = 7.017 Å, β = 111.6 °
   Nb (0.500, 0.627, 0.000): 4 Se at 2.61–2.62 Å, 4 Br at 2.74 Å
   Se (0.644, 0.500, 0.333): 1 Se at 2.28 Å, 2 Nb at 2.62 Å
   Se (0.349, 0.000, 0.134): 1 Se at 2.28 Å, 2 Nb at 2.61 Å
   Br (0.222, 0.792, 0.767): 2 Nb at 2.74 Å

2) P-1, 127.3 Å³ per formula unit, energy above the lowest 0.0 kcal/mol; a = 6.630 Å, b = 6.692 Å, c = 7.340 Å, α = 67.6 °, β = 68.0 °, γ = 60.4 °
   Nb (0.875, 0.253, 0.999): 4 Se at 2.60–2.62 Å, 4 Br at 2.74–2.76 Å
   Se (0.741, 0.039, 0.865): 1 Se at 2.28 Å, 2 Nb at 2.60 Å
   Se (0.079, 0.092, 0.671): 1 Se at 2.28 Å, 2 Nb at 2.62 Å
   Br (0.583, 0.650, 0.770): 2 Nb at 2.75 Å
   Br (0.829, 0.521, 0.230): 2 Nb at 2.74 Å

# Polymorphs of NbSe3 (±3 kJ/mol)

A) P1, 91.4 Å³ per formula unit, energy above the lowest 76.8 kJ/mol; a = 3.394 Å, b = 12.892 Å, c = 13.971 Å, α = 114.9 °, β = 96.2 °, γ = 92.4 °
   Nb: 6 to 8 Se at 2.43–3.07 Å
   Se: 0 to 4 Nb at 2.43–3.07 Å, 0 to 2 Se at 2.34–2.74 Å
B) P2_1/m, 84.6 Å³ per formula unit, energy above the lowest 0.0 kJ/mol; a = 9.967 Å, b = 3.464 Å, c = 15.465 Å, β = 108.1 °
   Nb: 8 Se at 2.62–2.92 Å
   Se: 0 to 2 Se at 2.37–2.72 Å, 2 to 4 Nb at 2.62–2.92 Å